## Relaxed crystal structure (calculated, ±0.05 eV per atom)

MgHoAg2
Space group Fm-3m (No. 225), 16 atoms in the conventional cell
Cell: a = 6.905 Å
Ho ×4 at 0.0000 0.5000 0.0000; neighbours 8 Ag at 2.99 Å, 6 Mg at 3.45 Å
Mg ×4 at 0.5000 0.5000 0.0000; neighbours 8 Ag at 2.99 Å, 6 Ho at 3.45 Å
Ag ×8 at 0.7500 0.7500 0.2500; neighbours 4 Ho at 2.99 Å, 4 Mg at 2.99 Å, 6 Ag at 3.45 Å
Volume 82.3 Å³ per formula unit, formation energy -1.08 eV per formula unit